Crystal structures (computed, ±0.05 eV per atom)

Na18Zn16Nb8Si9S27O144
Space group P1 (No. 1), 222 atoms in the conventional cell
Cell: a = 8.721 Å, b = 15.110 Å, c = 21.839 Å, α = 91.64 °, β = 90.01 °, γ = 90.21 °
Na: neighbours 6 to 8 O at 2.20–2.98 Å
Nb: neighbours 6 O at 1.81–2.17 Å
Zn: neighbours 4 to 6 O at 1.86–2.34 Å
Si: neighbours 4 O at 1.56–1.73 Å
S: neighbours 4 O at 1.42–1.58 Å
O: neighbours 0 to 1 Si at 1.56–1.73 Å, 0 to 1 Zn at 1.86–2.34 Å, 0 to 3 Na at 2.20–2.98 Å, 0 to 1 S at 1.42–1.58 Å, 0 to 1 Nb at 1.81–2.17 Å
Volume 2876.7 Å³ per formula unit, formation energy -454.24 eV per formula unit

Sc2MnRh5B2
Space group P4/mbm (No. 127), 20 atoms in the conventional cell
Cell: a = 9.294 Å, c = 3.039 Å
Sc ×4 at 0.8242 0.3242 0.0000
Mn ×2 at 0.0000 0.0000 0.0000
B ×4 at 0.6246 0.1246 0.0000
Rh ×8 at 0.0705 0.2186 0.5000
Rh ×2 at 0.5000 0.0000 0.5000
Volume 131.3 Å³ per formula unit, formation energy -8.04 eV per formula unit
Same arrangement of atoms: Sc2VIr5B2, Sc2Ir5NiB2, Sc2TiIr5B2, Sc2FeRh5B2

CrBN2
Space group P6_3/mmc (No. 194), 8 atoms in the conventional cell
Cell: a = 3.088 Å, c = 9.542 Å
Cr ×2 at 0.0000 0.0000 0.0000
B ×2 at 0.6667 0.3333 0.2500
N ×4 at 0.6667 0.3333 0.1104
Volume 39.4 Å³ per formula unit, formation energy -2.47 eV per formula unit
Same arrangement of atoms: ScBN2

EuEr2S4
Space group I-42d (No. 122), 28 atoms in the conventional cell
Cell: a = 8.385 Å, c = 8.316 Å
Eu ×4 at 0.0000 0.0000 0.5000
Er ×8 at 0.7500 0.8749 0.8750
S ×16 at 0.0737 0.8269 0.8137
Volume 146.2 Å³ per formula unit, formation energy -16.77 eV per formula unit
Same arrangement of atoms: CaHo2S4, EuGd2S4, EuY2S4, Rb2BaBr4

KZr2Nb
Space group Fm-3m (No. 225), 16 atoms in the conventional cell
Cell: a = 7.210 Å
K ×4 at 0.0000 0.5000 0.0000
Zr ×8 at 0.2500 0.2500 0.7500
Nb ×4 at 0.0000 0.0000 0.0000
Volume 93.7 Å³ per formula unit, formation energy 4.36 eV per formula unit
Same arrangement of atoms: Sc2OsPt, Ta2MoTc, MnRh2Al, LiNiAl2

NdTm
Space group P-6m2 (No. 187), 2 atoms in the conventional cell
Cell: a = 3.559 Å, c = 5.743 Å
Nd ×1 at 0.3333 0.6667 0.5000
Tm ×1 at 0.0000 0.0000 0.0000
Volume 63.0 Å³ per formula unit, formation energy 0.03 eV per formula unit
Same arrangement of atoms: OsCo, TcRe, PmHo, HoNp

CaOsO3
Space group Pm-3m (No. 221), 5 atoms in the conventional cell
Cell: a = 3.904 Å
Ca ×1 at 0.5000 0.5000 0.5000
Os ×1 at 0.0000 0.0000 0.0000
O ×3 at 0.0000 0.0000 0.5000
Volume 59.5 Å³ per formula unit, formation energy -8.83 eV per formula unit
Same arrangement of atoms: CeCrO3, BaAlO3, NdAlO3, NpHfO3

Ag3NSO3
Space group P2_13 (No. 198), 32 atoms in the conventional cell
Cell: a = 7.829 Å
Ag ×12 at 0.8197 0.4834 0.8589
S ×4 at 0.3541 0.1459 0.8541
N ×4 at 0.5793 0.0793 0.4207
O ×12 at 0.1881 0.4122 0.4621
Volume 120.0 Å³ per formula unit, formation energy -1.79 eV per formula unit

* * *

### PrB4ClO8
Space group Cc (No. 9), 56 atoms in the conventional cell
Cell: a = 6.511 Å, b = 11.157 Å, c = 9.601 Å, β = 107.36 °
Pr ×4 at 0.5059 0.2908 0.4942
B ×4 at 0.8124 0.0486 0.4198
B ×4 at 0.3891 0.2474 0.8489
B ×4 at 0.1521 0.0875 0.3768
B ×4 at 0.4711 0.0389 0.9394
Cl ×4 at 0.3650 0.6760 0.6913
O ×4 at 0.6137 0.7137 0.3995
O ×4 at 0.3803 0.0693 0.4471
O ×4 at 0.0179 0.0109 0.4360
O ×4 at 0.6859 0.0432 0.9472
O ×4 at 0.3499 0.1406 0.9238
O ×4 at 0.7404 0.1601 0.3726
O ×4 at 0.0921 0.0879 0.2184
O ×4 at 0.3762 0.2267 0.6982
Volume 166.4 Å³ per formula unit, formation energy -35.08 eV per formula unit

---

### Na13Ni11O24
Space group P-1 (No. 2), 48 atoms in the conventional cell
Cell: a = 7.980 Å, b = 8.072 Å, c = 8.863 Å, α = 107.36 °, β = 102.46 °, γ = 111.79 °
Na ×2 at 0.2498 0.6166 0.8671
Na ×2 at 0.0834 0.7099 0.1197
Na ×2 at 0.9149 0.7887 0.3827
Na ×1 at 0.0000 0.0000 0.0000
Na ×2 at 0.7579 0.8823 0.6333
Na ×2 at 0.4149 0.0409 0.1209
Na ×2 at 0.5863 0.4613 0.3828
Ni ×2 at 0.6633 0.6638 0.9998
Ni ×2 at 0.3348 0.8344 0.4990
Ni ×2 at 0.4954 0.7481 0.2493
Ni ×2 at 0.1750 0.9197 0.7498
Ni ×1 at 0.0000 0.5000 0.5000
Ni ×2 at 0.1592 0.4114 0.2458
O ×2 at 0.0610 0.5867 0.3317
O ×2 at 0.8958 0.6742 0.5820
O ×2 at 0.4429 0.6675 0.4196
O ×2 at 0.2765 0.7459 0.6655
O ×2 at 0.8986 0.8765 0.1698
O ×2 at 0.1225 0.8144 0.9056
O ×2 at 0.7124 0.7367 0.8243
O ×2 at 0.2322 0.0065 0.5794
O ×2 at 0.3910 0.9199 0.3284
O ×2 at 0.5512 0.8268 0.0769
O ×2 at 0.4129 0.4360 0.8400
O ×2 at 0.2243 0.4991 0.0768
Volume 470.3 Å³ per formula unit, formation energy -66.20 eV per formula unit

---

### CaCo2O4
Space group Fd-3m (No. 227), 56 atoms in the conventional cell, origin choice 2
Cell: a = 8.412 Å
Ca ×8 at 0.6250 0.6250 0.6250
Co ×16 at 0.5000 0.5000 0.0000
O ×32 at 0.4785 0.2715 0.9785
Volume 74.4 Å³ per formula unit, formation energy -12.67 eV per formula unit

---

### CdC2N2
Space group P-43m (No. 215), 10 atoms in the conventional cell
Cell: a = 6.396 Å
Cd ×1 at 0.0000 0.0000 0.0000
Cd ×1 at 0.5000 0.5000 0.5000
C ×4 at 0.6999 0.3001 0.3001
N ×4 at 0.1954 0.1954 0.8046
Volume 130.8 Å³ per formula unit, formation energy 1.65 eV per formula unit

---

### Mo3N2O10
Space group C2/c (No. 15), 60 atoms in the conventional cell
Cell: a = 15.641 Å, b = 6.808 Å, c = 9.521 Å, β = 98.43 °
Mo ×8 at 0.4392 0.6226 0.9646
Mo ×4 at 0.0000 0.4655 0.2500
N ×8 at 0.2322 0.5910 0.6121
O ×8 at 0.4309 0.8163 0.1283
O ×8 at 0.4578 0.5747 0.6134
O ×8 at 0.4384 0.1075 0.3508
O ×8 at 0.2576 0.0708 0.4160
O ×8 at 0.1418 0.9816 0.1430
Volume 250.7 Å³ per formula unit, formation energy -17.83 eV per formula unit

---

### TlLaW2O8
Space group P-1 (No. 2), 24 atoms in the conventional cell
Cell: a = 7.172 Å, b = 7.248 Å, c = 8.243 Å, α = 64.43 °, β = 82.34 °, γ = 74.90 °
La ×2 at 0.7317 0.2819 0.7483
Tl ×2 at 0.8614 0.2903 0.2478
W ×2 at 0.7759 0.7809 0.2888
W ×2 at 0.4147 0.1722 0.1416
O ×2 at 0.5935 0.7225 0.1048
O ×2 at 0.5056 0.1022 0.6625
O ×2 at 0.3819 0.3829 0.2028
O ×2 at 0.1885 0.0981 0.1782
O ×2 at 0.0282 0.3050 0.8423
O ×2 at 0.9202 0.8372 0.4106
O ×2 at 0.6982 0.0827 0.0984
O ×2 at 0.2733 0.4685 0.5518
Volume 186.5 Å³ per formula unit, formation energy -29.23 eV per formula unit

---

### Na2Mg5Hf3S12O48
Space group P1 (No. 1), 210 atoms in the conventional cell
Cell: a = 8.649 Å, b = 14.980 Å, c = 22.007 Å, α = 90.00 °, β = 89.99 °, γ = 89.98 °
Na: neighbours 6 O at 2.30–2.65 Å
Hf: neighbours 6 O at 1.98–2.12 Å
Mg: neighbours 6 O at 1.97–2.14 Å
S: neighbours 4 O at 1.43–1.53 Å
O: neighbours 1 S at 1.43–1.53 Å, 0 to 1 Mg at 1.97–2.14 Å, 0 to 1 Hf at 1.98–2.12 Å, 0 to 1 Na at 2.30–2.65 Å
Volume 950.4 Å³ per formula unit, formation energy -154.90 eV per formula unit

---

### Pd34Se11
Space group P2_1/c (No. 14), 90 atoms in the conventional cell
Cell: a = 11.990 Å, b = 5.488 Å, c = 22.695 Å, β = 111.50 °
Pd ×4 at 0.3909 0.0739 0.9487
Pd ×4 at 0.8859 0.3924 0.9792
Pd ×4 at 0.5249 0.0893 0.2435
Pd ×4 at 0.7214 0.3822 0.6748
Pd ×4 at 0.6467 0.5784 0.8717
Pd ×4 at 0.8352 0.2044 0.0850
Pd ×4 at 0.1277 0.8596 0.2140
Pd ×4 at 0.0774 0.3096 0.6039
Pd ×4 at 0.6959 0.4287 0.3545
Pd ×4 at 0.3587 0.7211 0.0319
Pd ×4 at 0.2090 0.1225 0.0221
Pd ×4 at 0.7876 0.8977 0.6658
Pd ×4 at 0.0137 0.1295 0.7057
Pd ×4 at 0.7407 0.8056 0.2753
Pd ×4 at 0.0434 0.2959 0.9056
Pd ×4 at 0.5625 0.0794 0.5672
Pd ×4 at 0.4540 0.2545 0.3441
Se ×4 at 0.4457 0.0930 0.0888
Se ×4 at 0.9150 0.5386 0.6803
Se ×4 at 0.1725 0.9147 0.6381
Se ×4 at 0.2652 0.4113 0.9540
Se ×2 at 0.0000 0.0000 0.0000
Se ×4 at 0.6423 0.0756 0.7277
Volume 694.8 Å³ per formula unit, formation energy -9.51 eV per formula unit